Relaxed crystal structure (calculated, from a machine-learned potential, ±0.05 eV per atom)

### TbRe2
Space group P6_3/mmc (No. 194), 12 atoms in the conventional cell
Cell: a = 5.396 Å, c = 8.796 Å
Tb ×4; neighbours 12 Re at 3.14–3.16 Å, 4 Tb at 3.30 Å
Re ×2; neighbours 6 Re at 2.72 Å, 6 Tb at 3.16 Å
Re ×6; neighbours 6 Re at 2.64–2.76 Å, 6 Tb at 3.14–3.16 Å
Volume 55.5 Å³ per formula unit, formation energy -0.51 eV per formula unit


Relaxed crystal structures (±1.2 kcal/mol per atom)

Na2YGaSiS2O12
Space group P1 (No. 1), 114 atoms in the conventional cell
Cell: a = 8.704 Å, b = 8.761 Å, c = 22.206 Å, α = 90.29 °, β = 90.86 °, γ = 119.35 °
Na: neighbours 5 to 8 O at 2.24–3.04 Å
Y: neighbours 6 to 8 O at 2.10–3.13 Å
Ga: neighbours 5 to 6 O at 1.78–2.34 Å
Si: neighbours 4 O at 1.60–1.66 Å
S: neighbours 4 O at 1.43–1.52 Å
O: neighbours 0 to 1 S at 1.43–1.52 Å, 0 to 1 Ga at 1.78–2.34 Å, 0 to 3 Na at 2.24–3.04 Å, 0 to 2 Y at 2.10–3.13 Å, 0 to 1 Si at 1.60–1.66 Å
Volume 246.0 Å³ per formula unit, formation energy -1042 kcal/mol

Al3FeBSiO9
Space group Pnma (No. 62), 60 atoms in the conventional cell
Cell: a = 11.064 Å, b = 5.752 Å, c = 10.323 Å
Al ×4 at 0.5521 0.2500 0.7734; neighbours 5 O at 1.79–1.92 Å
Al ×4 at 0.5000 0.0000 0.0000; neighbours 6 O at 1.86–1.98 Å
Al ×4 at 0.5000 0.0000 0.5000; neighbours 6 O at 1.88–1.91 Å
Fe ×4 at 0.7814 0.2500 0.9058; neighbours 5 O at 1.96–2.22 Å
Si ×4 at 0.7368 0.2500 0.5647; neighbours 4 O at 1.62–1.65 Å
B ×4 at 0.5002 0.2500 0.2489; neighbours 3 O at 1.34–1.37 Å
O ×8 at 0.5015 0.0449 0.1807; neighbours 1 B at 1.37 Å, 2 Al at 1.86–1.88 Å
O ×8 at 0.6696 0.0246 0.5053; neighbours 1 Si at 1.62 Å, 1 Al at 1.88 Å, 1 Fe at 1.96 Å
O ×4 at 0.5970 0.2500 0.9530; neighbours 3 Al at 1.86–1.92 Å, 1 Fe at 2.10 Å
O ×4 at 0.7090 0.2500 0.7219; neighbours 1 Si at 1.65 Å, 1 Al at 1.82 Å, 1 Fe at 2.06 Å
O ×4 at 0.8789 0.2500 0.5252; neighbours 1 Si at 1.62 Å, 2 Al at 1.98 Å
O ×4 at 0.9809 0.2500 0.8826; neighbours 3 Al at 1.79–1.89 Å, 1 Fe at 2.22 Å
O ×4 at 0.9949 0.2500 0.1211; neighbours 1 B at 1.34 Å, 2 Al at 1.91 Å
Volume 164.2 Å³ per formula unit, formation energy -1055 kcal/mol

CsW3Br7
Space group P-31c (No. 163), 44 atoms in the conventional cell
Cell: a = 10.128 Å, c = 14.972 Å
Cs ×2 at 0.0000 0.0000 0.5000; neighbours 12 Br at 3.58–4.41 Å
Cs ×2 at 0.3333 0.6667 0.7500; neighbours 14 Br at 3.76–4.30 Å
W ×12 at 0.6654 0.1824 0.6786; neighbours 5 Br at 2.59–2.64 Å, 4 W at 2.61–2.64 Å
Br ×12 at 0.6718 0.0365 0.8233; neighbours 3 W at 2.62–2.64 Å, 2 Cs at 3.76–4.41 Å
Br ×4 at 0.6667 0.3333 0.5374; neighbours 3 W at 2.60 Å, 1 Cs at 4.30 Å
Br ×12 at 0.3088 0.3480 0.5847; neighbours 1 W at 2.59 Å, 2 Cs at 3.58–3.97 Å
Volume 332.5 Å³ per formula unit, formation energy -209 kcal/mol
Same arrangement of atoms: CsW3Cl7

SrSi2
Space group I4_1/amd (No. 141), 12 atoms in the conventional cell, origin choice 2
Cell: a = 4.414 Å, c = 13.764 Å
Sr ×4 at 0.5000 0.2500 0.6250; neighbours 12 Si at 3.17–3.33 Å, 8 Sr at 4.09–4.41 Å
Si ×8 at 0.0000 0.7500 0.7093; neighbours 3 Si at 2.32–2.47 Å, 6 Sr at 3.17–3.33 Å
Volume 67.0 Å³ per formula unit, formation energy -26 kcal/mol
Same arrangement of atoms: CaSi2, NdSi2, EuSi2, LaSi2

Rb2CuFeC6N6
Space group I4/mmm (No. 139), 32 atoms in the conventional cell
Cell: a = 7.108 Å, c = 10.859 Å
Rb ×4 at 0.5000 0.0000 0.7500; neighbours 12 N at 3.57–3.74 Å
Fe ×2 at 0.0000 0.0000 0.0000; neighbours 6 C at 1.88 Å
Cu ×2 at 0.0000 0.0000 0.5000; neighbours 6 N at 1.98–2.36 Å
C ×8 at 0.1872 0.1872 0.0000; neighbours 1 N at 1.17 Å, 1 Fe at 1.88 Å
C ×4 at 0.0000 0.0000 0.8255; neighbours 1 N at 1.17 Å, 1 Fe at 1.89 Å
N ×4 at 0.0000 0.0000 0.7176; neighbours 1 C at 1.17 Å, 1 Cu at 2.36 Å, 4 Rb at 3.57 Å
N ×8 at 0.1967 0.8033 0.5000; neighbours 1 C at 1.17 Å, 1 Cu at 1.98 Å, 4 Rb at 3.74 Å
Volume 274.3 Å³ per formula unit, formation energy -17 kcal/mol

Tm11Ni60C6
Space group Im-3m (No. 229), 154 atoms in the conventional cell
Cell: a = 12.367 Å
Tm ×16 at 0.3313 0.3313 0.6687; neighbours 15 Ni at 2.79–2.97 Å, 4 Tm at 3.48–4.17 Å
Tm ×6 at 0.0000 0.0000 0.5000; neighbours 2 C at 2.55 Å, 20 Ni at 2.91–3.25 Å
Ni ×48 at 0.1488 0.0000 0.6826; neighbours 1 C at 1.86 Å, 9 Ni at 2.44–2.95 Å, 3 Tm at 2.79–2.91 Å
Ni ×48 at 0.5931 0.8261 0.8261; neighbours 9 Ni at 2.30–2.61 Å, 3 Tm at 2.91–3.25 Å
Ni ×12 at 0.5000 0.2500 0.0000; neighbours 12 Ni at 2.58–2.61 Å, 2 Tm at 3.09 Å
Ni ×12 at 0.0000 0.8556 0.0000; neighbours 1 C at 1.85 Å, 8 Ni at 2.53–2.82 Å, 4 Tm at 2.97 Å
C ×12 at 0.0000 0.7059 0.0000; neighbours 5 Ni at 1.85 Å, 1 Tm at 2.55 Å
Volume 945.6 Å³ per formula unit, formation energy -481 kcal/mol
Same arrangement of atoms: Dy11Ni60C6, Er11Ni60C6, Lu11Ni60C6, Ho11Ni60C6